# Lowest-energy products of mixtures of solids, 0 K (computed)

PdS2 + HgS: no products of lower energy found

CdO + Ni: no products of lower energy found

Sm2O3 + ReO2 → Sm2ReO5
Formation energies (kJ/mol): Sm2O3 −1818; ReO2 −446; Sm2ReO5 −2332.
ΔE = 1×(−2332) − 1×(−1818) − 1×(−446) = −68 ± 13 kJ/mol

4 UF6 + 3 Hg2F2 → 6 HgF2 + 2 U2F9
Formation energies (kJ/mol): UF6 −2234.8; Hg2F2 −488.1; HgF2 −445.9; U2F9 −4044.5.
ΔE = 6×(−445.9) + 2×(−4044.5) − 4×(−2234.8) − 3×(−488.1) ≈ −361 ± 30 kJ/mol

---

# Polymorphs of PdSO4 (±7 meV/atom)

1) C2/c, 79.1 Å³ per formula unit, relative energy 0 meV/atom
   Pd: 4 O at 2.00 Å
   S: 4 O at 1.47 Å
   O: 1 S at 1.47 Å, 1 Pd at 2.00 Å
   O: 1 S at 1.48 Å, 1 Pd at 2.01 Å
2) C2/c, 78.8 Å³ per formula unit, relative energy 0 meV/atom
   Pd: 4 O at 2.00 Å
   S: 4 O at 1.47 Å
   O: 1 S at 1.47 Å, 1 Pd at 2.00 Å
   O: 1 S at 1.48 Å, 1 Pd at 2.01 Å